# Relaxed crystal structures (calculated, ±5 kJ/mol per atom)

### Na24Zn10Ta2Si9S9O72
Space group P1 (No. 1), 126 atoms in the conventional cell
Cell: a = 8.850 Å, b = 9.043 Å, c = 21.889 Å, α = 89.32 °, β = 87.28 °, γ = 61.20 °
Na: neighbours 6 to 8 O at 2.21–3.04 Å
Ta: neighbours 6 O at 1.86–2.24 Å
Zn: neighbours 4 to 5 O at 1.84–2.34 Å
Si: neighbours 4 O at 1.58–1.71 Å
S: neighbours 4 O at 1.45–1.51 Å
O: neighbours 0 to 1 Si at 1.58–1.71 Å, 0 to 1 Zn at 1.84–2.34 Å, 1 to 4 Na at 2.21–3.04 Å, 0 to 1 S at 1.45–1.51 Å, 0 to 1 Ta at 1.86–2.24 Å
Volume 1533.3 Å³ per formula unit, formation energy -27499 kJ/mol

---

### NaMg3TaS6O24
Space group P3 (No. 143), 105 atoms in the conventional cell
Cell: a = 8.539 Å, c = 21.979 Å
Na ×1 at 0.3333 0.6667 0.0048; neighbours 6 O at 2.36–2.47 Å
Na ×1 at 0.0000 0.0000 0.8355; neighbours 6 O at 2.38–2.46 Å
Na ×1 at 0.0000 0.0000 0.3266; neighbours 6 O at 2.35–2.67 Å
Mg ×1 at 0.3333 0.6667 0.3464; neighbours 6 O at 1.99–2.17 Å
Mg ×1 at 0.3333 0.6667 0.8608; neighbours 6 O at 2.03–2.04 Å
Mg ×1 at 0.3333 0.6667 0.1550; neighbours 6 O at 1.95–2.16 Å
Mg ×1 at 0.0000 0.0000 0.6892; neighbours 6 O at 2.03 Å
Mg ×1 at 0.0000 0.0000 0.1902; neighbours 6 O at 2.02–2.10 Å
Mg ×1 at 0.0000 0.0000 0.9788; neighbours 6 O at 2.00–2.09 Å
Mg ×1 at 0.0000 0.0000 0.4780; neighbours 6 O at 2.01–2.08 Å
Mg ×1 at 0.6667 0.3333 0.3011; neighbours 6 O at 1.96–2.16 Å
Mg ×1 at 0.6667 0.3333 0.8089; neighbours 6 O at 2.02–2.06 Å
Ta ×1 at 0.3333 0.6667 0.6492; neighbours 6 O at 1.92–1.98 Å
Ta ×1 at 0.6667 0.3333 0.0247; neighbours 6 O at 1.89–2.01 Å
Ta ×1 at 0.6667 0.3333 0.5152; neighbours 6 O at 1.87–2.07 Å
S ×3 at 0.6319 0.6766 0.2512; neighbours 4 O at 1.46–1.47 Å
S ×3 at 0.6297 0.9574 0.7552; neighbours 4 O at 1.43–1.55 Å
S ×3 at 0.2922 0.0057 0.5859; neighbours 4 O at 1.43–1.51 Å
S ×3 at 0.2811 0.2958 0.0800; neighbours 4 O at 1.42–1.56 Å
S ×3 at 0.9575 0.3316 0.9141; neighbours 4 O at 1.44–1.50 Å
S ×3 at 0.9590 0.6284 0.4113; neighbours 4 O at 1.43–1.61 Å
O ×3 at 0.5626 0.7320 0.3034; neighbours 1 S at 1.47 Å, 1 Mg at 1.99 Å
O ×3 at 0.5349 0.8515 0.8075; neighbours 1 S at 1.44 Å, 1 Mg at 2.03 Å
O ×3 at 0.1455 0.6636 0.6983; neighbours 1 S at 1.55 Å, 1 Ta at 1.92 Å
O ×3 at 0.1382 0.4535 0.1946; neighbours 1 S at 1.46 Å, 1 Mg at 1.95 Å
O ×3 at 0.2178 0.0359 0.6405; neighbours 1 S at 1.44 Å, 1 Mg at 2.03 Å
O ×3 at 0.2045 0.1834 0.1320; neighbours 1 S at 1.42 Å, 1 Mg at 2.10 Å
O ×3 at 0.7809 0.9651 0.0235; neighbours 1 S at 1.45 Å, 1 Mg at 2.00 Å
O ×3 at 0.7892 0.8156 0.5324; neighbours 1 S at 1.43 Å, 1 Mg at 2.08 Å
O ×3 at 0.8553 0.3371 0.9690; neighbours 1 S at 1.50 Å, 1 Ta at 2.01 Å
O ×3 at 0.8567 0.5212 0.4723; neighbours 1 S at 1.61 Å, 1 Ta at 1.87 Å
O ×3 at 0.4530 0.2793 0.3647; neighbours 1 S at 1.43 Å, 1 Mg at 2.16 Å
O ×3 at 0.4690 0.1362 0.8596; neighbours 1 S at 1.44 Å, 1 Mg at 2.02 Å
O ×3 at 0.3946 0.5081 0.4090; neighbours 1 S at 1.43 Å, 1 Mg at 2.17 Å
O ×3 at 0.3555 0.8637 0.9188; neighbours 1 S at 1.46 Å, 1 Mg at 2.04 Å, 1 Na at 2.47 Å
O ×3 at 0.3156 0.8431 0.5953; neighbours 1 S at 1.51 Å, 1 Ta at 1.98 Å
O ×3 at 0.3217 0.4805 0.0860; neighbours 1 S at 1.44 Å, 1 Mg at 2.16 Å, 1 Na at 2.36 Å
O ×3 at 0.0355 0.8377 0.7490; neighbours 1 S at 1.45 Å, 1 Mg at 2.04 Å, 1 Na at 2.46 Å
O ×3 at 0.9767 0.1722 0.2474; neighbours 1 S at 1.47 Å, 1 Mg at 2.02 Å, 1 Na at 2.35 Å
O ×3 at 0.9669 0.1663 0.9165; neighbours 1 S at 1.45 Å, 1 Mg at 2.09 Å, 1 Na at 2.38 Å
O ×3 at 0.0021 0.8127 0.4234; neighbours 1 S at 1.45 Å, 1 Mg at 2.01 Å, 1 Na at 2.67 Å
O ×3 at 0.6888 0.1582 0.0709; neighbours 1 S at 1.56 Å, 1 Ta at 1.89 Å
O ×3 at 0.6793 0.5215 0.5775; neighbours 1 S at 1.48 Å, 1 Ta at 2.07 Å
O ×3 at 0.5986 0.4933 0.2595; neighbours 1 S at 1.46 Å, 1 Mg at 1.96 Å
O ×3 at 0.6441 0.1318 0.7519; neighbours 1 S at 1.43 Å, 1 Mg at 2.06 Å
Volume 462.7 Å³ per formula unit, formation energy -7044 kJ/mol
Same arrangement of atoms: NaMg3NbS6O24

---

### AgH40B10C15P2NCl2O3
Space group P2_1/c (No. 14), 296 atoms in the conventional cell
Cell: a = 13.580 Å, b = 10.076 Å, c = 21.697 Å, β = 109.77 °
Ag: neighbours 2 O at 2.31–2.36 Å, 2 P at 2.41–2.42 Å
B: neighbours 1 H at 1.17 Å, 0 to 2 C at 1.68–1.72 Å, 3 to 5 B at 1.76–1.79 Å
P: neighbours 3 C at 1.85 Å, 1 Ag at 2.41–2.42 Å
H: neighbours 0 to 1 C at 1.08 Å, 0 to 1 B at 1.17 Å
C: neighbours 0 to 4 B at 1.68–1.72 Å, 0 to 1 P at 1.85 Å, 0 to 3 H at 1.08 Å, 0 to 2 C at 1.52 Å, 0 to 2 Cl at 1.77 Å
N: neighbours 3 O at 1.24–1.28 Å
Cl: neighbours 1 C at 1.77 Å
O: neighbours 1 N at 1.24–1.28 Å, 0 to 2 Ag at 2.31–2.36 Å
Volume 698.4 Å³ per formula unit, formation energy -1210 kJ/mol

---

### Pd2Al
Space group Pnma (No. 62), 12 atoms in the conventional cell
Cell: a = 5.394 Å, b = 4.040 Å, c = 7.736 Å
Al ×4 at 0.3036 0.7500 0.3943; neighbours 10 Pd at 2.53–2.88 Å
Pd ×4 at 0.9577 0.7500 0.7886; neighbours 5 Al at 2.53–2.84 Å, 8 Pd at 2.76–2.96 Å
Pd ×4 at 0.8350 0.7500 0.4337; neighbours 5 Al at 2.53–2.88 Å, 8 Pd at 2.80–2.96 Å
Volume 42.1 Å³ per formula unit, formation energy -253 kJ/mol

---

### TbB3O6
Space group Ibam (No. 72), 40 atoms in the conventional cell
Cell: a = 6.094 Å, b = 8.289 Å, c = 7.789 Å
Tb ×4 at 0.0000 0.0000 0.2500; neighbours 8 O at 2.38–2.40 Å
B ×4 at 0.5000 0.0000 0.7500; neighbours 4 O at 1.46 Å
B ×8 at 0.8823 0.6850 0.0000; neighbours 3 O at 1.33–1.39 Å
O ×16 at 0.6520 0.9002 0.6515; neighbours 2 B at 1.39–1.46 Å, 1 Tb at 2.40 Å
O ×8 at 0.9365 0.8407 0.0000; neighbours 1 B at 1.33 Å, 2 Tb at 2.38 Å
Volume 98.4 Å³ per formula unit, formation energy -2967 kJ/mol

---

### Mn2FeReO6
Space group P2_1/c (No. 14), 20 atoms in the conventional cell
Cell: a = 5.176 Å, b = 5.326 Å, c = 9.160 Å, β = 124.45 °
Mn ×4 at 0.2586 0.9481 0.2503; neighbours 8 O at 2.10–2.67 Å
Fe ×2 at 0.0000 0.0000 0.5000; neighbours 6 O at 1.99–2.04 Å
Re ×2 at 0.5000 0.5000 0.5000; neighbours 6 O at 1.94–1.98 Å
O ×4 at 0.6149 0.1919 0.4375; neighbours 1 Re at 1.94 Å, 1 Fe at 2.01 Å, 3 Mn at 2.11–2.65 Å
O ×4 at 0.2499 0.1862 0.0620; neighbours 1 Re at 1.95 Å, 1 Fe at 1.99 Å, 3 Mn at 2.12–2.67 Å
O ×4 at 0.8651 0.0570 0.2463; neighbours 1 Re at 1.98 Å, 1 Fe at 2.04 Å, 2 Mn at 2.10–2.18 Å
Volume 104.1 Å³ per formula unit, formation energy -1712 kJ/mol

* * *

# Relaxed crystal structures (±0.05 eV/atom)

### Li6Tb2O7
Space group P2_1/c (No. 14), 30 atoms in the conventional cell
Cell: a = 5.458 Å, b = 6.088 Å, c = 10.515 Å, β = 109.71 °
Li ×4 at 0.3528 0.5080 0.3808; neighbours 4 O at 1.92–2.04 Å
Li ×4 at 0.2840 0.2396 0.6359; neighbours 5 O at 2.05–2.28 Å
Li ×4 at 0.3034 0.7140 0.1471; neighbours 5 O at 1.97–2.30 Å
Tb ×4 at 0.7738 0.4885 0.1343; neighbours 6 O at 2.10–2.25 Å
O ×4 at 0.5193 0.7382 0.0058; neighbours 4 Li at 2.01–2.19 Å, 2 Tb at 2.19–2.25 Å
O ×4 at 0.0382 0.8055 0.7765; neighbours 3 Li at 2.04–2.30 Å, 2 Tb at 2.11 Å
O ×4 at 0.5380 0.0138 0.7557; neighbours 5 Li at 1.92–2.07 Å, 1 Tb at 2.10 Å
O ×2 at 0.0000 0.5000 0.0000; neighbours 2 Tb at 2.17 Å, 4 Li at 2.25 Å
Volume 164.5 Å³ per formula unit, formation energy -2.617 eV/atom

### BaMg14Ni
Space group P-6m2 (No. 187), 16 atoms in the conventional cell
Cell: a = 6.476 Å, c = 10.427 Å
Ba ×1 at 0.6667 0.3333 0.0000; neighbours 12 Mg at 3.24–3.45 Å
Mg ×3 at 0.6525 0.8262 0.5000; neighbours 10 Mg at 2.99–3.38 Å, 2 Ni at 3.24 Å
Mg ×3 at 0.6817 0.8409 0.0000; neighbours 10 Mg at 3.09–3.47 Å, 2 Ba at 3.24 Å
Mg ×6 at 0.8286 0.1714 0.7189; neighbours 1 Ni at 2.92 Å, 10 Mg at 2.99–3.47 Å, 1 Ba at 3.45 Å
Mg ×2 at 0.3333 0.6667 0.7629; neighbours 12 Mg at 3.15–3.27 Å
Ni ×1 at 0.6667 0.3333 0.5000; neighbours 12 Mg at 2.92–3.24 Å
Volume 378.8 Å³ per formula unit, formation energy 0.113 eV/atom

### CsGdP4O12
Space group P2_1/c (No. 14), 72 atoms in the conventional cell
Cell: a = 10.284 Å, b = 8.905 Å, c = 12.861 Å, β = 123.86 °
Cs ×4 at 0.7214 0.4353 0.5418; neighbours 14 O at 3.05–3.85 Å
Gd ×4 at 0.8169 0.7730 0.3190; neighbours 8 O at 2.32–2.44 Å
P ×4 at 0.8265 0.3259 0.8675; neighbours 4 O at 1.48–1.61 Å
P ×4 at 0.6982 0.8929 0.5261; neighbours 4 O at 1.48–1.60 Å
P ×4 at 0.5296 0.0271 0.2851; neighbours 4 O at 1.48–1.60 Å
P ×4 at 0.1133 0.5933 0.7584; neighbours 4 O at 1.48–1.60 Å
O ×4 at 0.9240 0.9607 0.8232; neighbours 1 P at 1.48 Å, 1 Gd at 2.34 Å, 1 Cs at 3.05 Å
O ×4 at 0.2219 0.7928 0.2424; neighbours 2 P at 1.60 Å, 1 Cs at 3.22 Å
O ×4 at 0.3412 0.6574 0.1522; neighbours 2 P at 1.60 Å, 1 Cs at 3.31 Å
O ×4 at 0.6606 0.7901 0.5968; neighbours 1 P at 1.48 Å, 1 Gd at 2.44 Å, 2 Cs at 3.37–3.85 Å
O ×4 at 0.8724 0.4676 0.8359; neighbours 1 P at 1.48 Å, 1 Gd at 2.36 Å, 1 Cs at 3.20 Å
O ×4 at 0.9300 0.2464 0.4911; neighbours 1 P at 1.48 Å, 1 Gd at 2.38 Å, 1 Cs at 3.07 Å
O ×4 at 0.4231 0.4164 0.2747; neighbours 1 P at 1.49 Å, 1 Gd at 2.42 Å, 2 Cs at 3.08–3.67 Å
O ×4 at 0.5404 0.9553 0.4040; neighbours 2 P at 1.60 Å
O ×4 at 0.7989 0.6645 0.9861; neighbours 1 P at 1.48 Å, 1 Gd at 2.32 Å, 1 Cs at 3.81 Å
O ×4 at 0.2344 0.5492 0.9011; neighbours 2 P at 1.59 Å, 1 Cs at 3.49 Å
O ×4 at 0.0177 0.1792 0.7537; neighbours 1 P at 1.48 Å, 1 Gd at 2.39 Å, 2 Cs at 3.31–3.56 Å
O ×4 at 0.3727 0.0956 0.2040; neighbours 1 P at 1.48 Å, 1 Gd at 2.40 Å, 1 Cs at 3.09 Å
Volume 244.5 Å³ per formula unit, formation energy -2.793 eV/atom

### MgZnBi2TiO6
Space group Pm (No. 6), 11 atoms in the conventional cell
Cell: a = 3.783 Å, b = 3.727 Å, c = 11.757 Å, β = 92.23 °
Mg ×1 at 0.9766 0.0000 0.7139; neighbours 4 O at 2.02 Å
Ti ×1 at 0.4910 0.5000 0.8335; neighbours 5 O at 1.68–1.99 Å
Zn ×1 at 0.5385 0.5000 0.2668; neighbours 5 O at 1.99–2.08 Å
Bi ×1 at 0.9926 0.0000 0.4596; neighbours 2 O at 2.33 Å
Bi ×1 at 0.0223 0.0000 0.0986; neighbours 4 O at 2.19 Å
O ×1 at 0.5342 0.0000 0.1942; neighbours 2 Zn at 2.05 Å, 2 Bi at 2.20 Å
O ×1 at 0.0345 0.5000 0.1962; neighbours 2 Zn at 2.05–2.08 Å, 2 Bi at 2.19 Å
O ×1 at 0.4845 0.0000 0.7766; neighbours 2 Ti at 1.98 Å, 2 Mg at 2.03 Å
O ×1 at 0.9846 0.5000 0.7803; neighbours 2 Ti at 1.99 Å, 2 Mg at 2.02 Å
O ×1 at 0.6294 0.5000 0.4344; neighbours 1 Zn at 1.99 Å, 2 Bi at 2.33 Å
O ×1 at 0.5084 0.5000 0.9762; neighbours 1 Ti at 1.68 Å
Volume 165.6 Å³ per formula unit, formation energy -1.965 eV/atom